## Relaxed crystal structures (calculated, machine-learned potential, ±0.05 eV per atom)

### HgPS3
Space group P-1 (No. 2), 10 atoms in the conventional cell
Cell: a = 6.209 Å, b = 6.228 Å, c = 7.060 Å, α = 105.98 °, β = 96.34 °, γ = 119.38 °
Hg ×2 at 0.2531 0.8802 0.6658; neighbours 4 S at 2.46–2.78 Å
P ×2 at 0.4369 0.4546 0.3311; neighbours 3 S at 2.01–2.04 Å, 1 P at 2.24 Å
S ×2 at 0.8610 0.4930 0.7175; neighbours 1 P at 2.04 Å, 2 Hg at 2.61–2.78 Å
S ×2 at 0.6722 0.9258 0.8127; neighbours 1 P at 2.01 Å, 1 Hg at 2.54 Å
S ×2 at 0.7485 0.7112 0.2634; neighbours 1 P at 2.03 Å, 1 Hg at 2.46 Å
Volume 109.3 Å³ per formula unit, formation energy -1.47 eV per formula unit

---

### Li3CoMnO5
Space group P-1 (No. 2), 20 atoms in the conventional cell
Cell: a = 4.872 Å, b = 4.962 Å, c = 7.433 Å, α = 102.35 °, β = 109.07 °, γ = 99.74 °
Li ×2 at 0.8155 0.4968 0.5970; neighbours 6 O at 2.02–2.16 Å
Li ×2 at 0.3853 0.4905 0.7946; neighbours 6 O at 1.98–2.16 Å
Li ×1 at 0.0000 0.5000 0.0000; neighbours 6 O at 1.99–2.10 Å
Li ×1 at 0.0000 0.0000 0.5000; neighbours 6 O at 2.02–2.04 Å
Mn ×2 at 0.5993 0.9983 0.6983; neighbours 6 O at 1.89–1.92 Å, 1 Mn at 2.79 Å
Co ×2 at 0.1992 0.9990 0.8990; neighbours 6 O at 1.90–1.94 Å
O ×2 at 0.5809 0.7717 0.4532; neighbours 2 Mn at 1.89 Å, 4 Li at 2.02–2.16 Å
O ×2 at 0.2228 0.7711 0.6664; neighbours 1 Mn at 1.90 Å, 1 Co at 1.90 Å, 4 Li at 1.98–2.05 Å
O ×2 at 0.8088 0.7811 0.8549; neighbours 2 Co at 1.91–1.94 Å, 1 Mn at 1.92 Å, 3 Li at 2.10–2.16 Å
O ×2 at 0.4116 0.7813 0.0586; neighbours 2 Co at 1.91–1.94 Å, 1 Mn at 1.92 Å, 3 Li at 2.09–2.12 Å
O ×2 at 0.0115 0.7752 0.2422; neighbours 1 Mn at 1.89 Å, 1 Co at 1.90 Å, 4 Li at 1.99–2.09 Å
Volume 80.1 Å³ per formula unit, formation energy -20.20 eV per formula unit

---

### MgPO7
Space group Pbca (No. 61), 72 atoms in the conventional cell
Cell: a = 9.340 Å, b = 9.914 Å, c = 11.624 Å
Mg ×8 at 0.9126 0.8234 0.1818; neighbours 4 O at 1.87–2.21 Å
P ×8 at 0.8745 0.4924 0.1387; neighbours 4 O at 1.50–1.64 Å
O ×8 at 0.7203 0.4513 0.1267; neighbours 1 P at 1.50 Å, 1 Mg at 1.89 Å
O ×8 at 0.9601 0.3938 0.2090; neighbours 1 P at 1.50 Å, 1 Mg at 1.87 Å
O ×8 at 0.8960 0.6358 0.1754; neighbours 1 P at 1.50 Å, 1 Mg at 1.87 Å
O ×8 at 0.9250 0.4776 0.0037; neighbours 1 O at 1.47 Å, 1 P at 1.64 Å
O ×8 at 0.9918 0.6653 0.4341; neighbours 2 O at 1.25–1.28 Å
O ×8 at 0.8693 0.7158 0.4370; neighbours 1 O at 1.25 Å
O ×8 at 0.0528 0.8549 0.0314; neighbours 1 O at 1.28 Å, 1 Mg at 2.21 Å
Volume 134.5 Å³ per formula unit, formation energy -13.23 eV per formula unit

---

### MgZr2H10S6O28
Space group P1 (No. 1), 47 atoms in the conventional cell
Cell: a = 4.989 Å, b = 10.938 Å, c = 12.784 Å, α = 107.17 °, β = 90.01 °, γ = 96.35 °
Mg ×1 at 0.2928 0.5743 0.0139; neighbours 6 O at 2.00–2.25 Å
Zr ×1 at 0.2037 0.0805 0.8456; neighbours 7 O at 2.01–2.22 Å
Zr ×1 at 0.7690 0.9349 0.1656; neighbours 7 O at 2.00–2.28 Å
H ×1 at 0.5257 0.2818 0.6366; neighbours 1 O at 1.00 Å
H ×1 at 0.4758 0.7225 0.3670; neighbours 1 O at 0.99 Å
H ×1 at 0.6986 0.1571 0.5901; neighbours 1 O at 1.01 Å
H ×1 at 0.3061 0.8491 0.4166; neighbours 1 O at 1.00 Å
H ×1 at 0.5685 0.2223 0.5058; neighbours 1 O at 1.01 Å
H ×1 at 0.4404 0.7830 0.5001; neighbours 1 O at 1.02 Å
H ×1 at 0.7324 0.4814 0.9005; neighbours 1 O at 0.97 Å
H ×1 at 0.1990 0.4003 0.1110; neighbours 1 O at 0.97 Å
H ×1 at 0.7344 0.6225 0.9044; neighbours 1 O at 0.96 Å
H ×1 at 0.5089 0.3965 0.0893; neighbours 1 O at 0.97 Å
S ×1 at 0.1972 0.3224 0.8089; neighbours 4 O at 1.44–1.51 Å
S ×1 at 0.8028 0.6853 0.1931; neighbours 4 O at 1.43–1.53 Å
S ×1 at 0.6872 0.9498 0.6610; neighbours 4 O at 1.44–1.51 Å
S ×1 at 0.2876 0.0569 0.3495; neighbours 4 O at 1.44–1.52 Å
S ×1 at 0.7205 0.1688 0.0436; neighbours 4 O at 1.44–1.48 Å
S ×1 at 0.2584 0.8475 0.9715; neighbours 4 O at 1.45–1.48 Å
O ×1 at 0.9944 0.2046 0.7756; neighbours 1 S at 1.50 Å, 1 Zr at 2.18 Å
O ×1 at 0.9644 0.8143 0.2396; neighbours 1 S at 1.50 Å, 1 Zr at 2.15 Å
O ×1 at 0.3069 0.3555 0.7156; neighbours 1 S at 1.44 Å
O ×1 at 0.6826 0.6387 0.2778; neighbours 1 S at 1.43 Å
O ×1 at 0.0809 0.4290 0.8856; neighbours 1 S at 1.46 Å, 1 Mg at 2.10 Å
O ×1 at 0.9641 0.5970 0.1200; neighbours 1 S at 1.45 Å, 1 Mg at 2.12 Å
O ×1 at 0.4031 0.2741 0.8683; neighbours 1 S at 1.51 Å, 1 Zr at 2.17 Å
O ×1 at 0.5903 0.7245 0.1268; neighbours 1 S at 1.53 Å, 1 Mg at 2.25 Å, 1 Zr at 2.28 Å
O ×1 at 0.7501 0.0143 0.5791; neighbours 1 S at 1.44 Å
O ×1 at 0.2316 0.9922 0.4316; neighbours 1 S at 1.44 Å
O ×1 at 0.9288 0.9500 0.7288; neighbours 1 S at 1.48 Å, 1 Zr at 2.11 Å
O ×1 at 0.0404 0.0621 0.2868; neighbours 1 S at 1.49 Å, 1 Zr at 2.12 Å
O ×1 at 0.5629 0.8188 0.6153; neighbours 1 S at 1.44 Å
O ×1 at 0.4266 0.1852 0.3915; neighbours 1 S at 1.44 Å
O ×1 at 0.4984 0.0260 0.7403; neighbours 1 S at 1.51 Å, 1 Zr at 2.01 Å
O ×1 at 0.4620 0.9750 0.2653; neighbours 1 S at 1.52 Å, 1 Zr at 2.00 Å
O ×1 at 0.8994 0.1047 0.9566; neighbours 1 S at 1.48 Å, 1 Zr at 2.06 Å
O ×1 at 0.0927 0.9156 0.0612; neighbours 1 S at 1.48 Å, 1 Zr at 2.08 Å
O ×1 at 0.2184 0.8913 0.8761; neighbours 1 S at 1.46 Å, 1 Zr at 2.22 Å
O ×1 at 0.7486 0.1162 0.1361; neighbours 1 S at 1.47 Å, 1 Zr at 2.14 Å
O ×1 at 0.7912 0.3060 0.0779; neighbours 1 S at 1.44 Å
O ×1 at 0.1807 0.7095 0.9455; neighbours 1 S at 1.45 Å, 1 Mg at 2.05 Å
O ×1 at 0.4411 0.1312 0.9983; neighbours 1 S at 1.48 Å, 1 Zr at 2.18 Å
O ×1 at 0.5433 0.8800 0.0100; neighbours 1 S at 1.47 Å, 1 Zr at 2.17 Å
O ×1 at 0.6197 0.5509 0.9153; neighbours 2 H at 0.96 Å, 1 Mg at 2.05 Å
O ×1 at 0.3592 0.4474 0.0935; neighbours 2 H at 0.97 Å, 1 Mg at 2.00 Å
O ×1 at 0.6557 0.2413 0.5811; neighbours 3 H at 1.00 Å
O ×1 at 0.3532 0.7651 0.4242; neighbours 3 H at 0.99–1.02 Å
Volume 662.0 Å³ per formula unit, formation energy -82.81 eV per formula unit

---

### Pt5Al3
Space group Pbam (No. 55), 16 atoms in the conventional cell
Cell: a = 5.401 Å, b = 10.671 Å, c = 3.959 Å
Al ×4 at 0.1811 0.6406 0.5000; neighbours 10 Pt at 2.60–2.84 Å, 2 Al at 3.02 Å
Al ×2 at 0.5000 0.5000 0.0000; neighbours 8 Pt at 2.53–2.70 Å, 4 Al at 3.02 Å
Pt ×4 at 0.2969 0.3935 0.5000; neighbours 6 Al at 2.53–2.84 Å, 7 Pt at 2.79–3.16 Å
Pt ×4 at 0.4314 0.7343 0.0000; neighbours 5 Al at 2.53–2.74 Å, 7 Pt at 2.72–2.89 Å
Pt ×2 at 0.5000 0.0000 0.0000; neighbours 6 Al at 2.67–2.70 Å, 6 Pt at 2.79–2.86 Å
Volume 114.1 Å³ per formula unit, formation energy -7.23 eV per formula unit

---

### Li7Co3Mn2O12
Space group Cm (No. 8), 48 atoms in the conventional cell
Cell: a = 14.652 Å, b = 2.821 Å, c = 9.592 Å, β = 99.97 °
Li ×2 at 0.5742 0.5000 0.7123; neighbours 6 O at 1.93–2.42 Å
Li ×2 at 0.5847 0.0000 0.2745; neighbours 6 O at 1.86–2.30 Å
Li ×2 at 0.7437 0.0000 0.7441; neighbours 6 O at 1.92–2.22 Å
Li ×2 at 0.7474 0.5000 0.2573; neighbours 6 O at 1.98–2.18 Å
Li ×2 at 0.9151 0.5000 0.7370; neighbours 6 O at 1.91–2.21 Å
Li ×2 at 0.9289 0.0000 0.2786; neighbours 6 O at 1.85–2.42 Å
Li ×2 at 0.5040 0.0000 0.4944; neighbours 6 O at 1.97–2.12 Å
Mn ×2 at 0.4997 0.5000 0.0008; neighbours 6 O at 1.90–1.92 Å
Mn ×2 at 0.8367 0.0000 0.5034; neighbours 6 O at 1.79–1.97 Å
Co ×2 at 0.6666 0.0000 0.9968; neighbours 6 O at 1.89–1.95 Å
Co ×2 at 0.6631 0.5000 0.4988; neighbours 6 O at 1.86–1.98 Å
Co ×2 at 0.8322 0.5000 0.0024; neighbours 6 O at 1.89–1.95 Å
O ×2 at 0.5401 0.0000 0.8906; neighbours 2 Mn at 1.92 Å, 1 Co at 1.95 Å, 3 Li at 2.14–2.34 Å
O ×2 at 0.5487 0.5000 0.3796; neighbours 5 Li at 1.85–1.97 Å, 1 Co at 1.86 Å
O ×2 at 0.7115 0.5000 0.8935; neighbours 3 Co at 1.89 Å, 3 Li at 2.12–2.42 Å
O ×2 at 0.7105 0.0000 0.3907; neighbours 2 Co at 1.95 Å, 1 Mn at 1.97 Å, 3 Li at 1.98–2.04 Å
O ×2 at 0.8771 0.0000 0.8956; neighbours 1 Mn at 1.90 Å, 2 Co at 1.93 Å, 3 Li at 2.21 Å
O ×2 at 0.8682 0.5000 0.3867; neighbours 2 Mn at 1.91 Å, 4 Li at 1.98–2.08 Å
O ×2 at 0.6289 0.0000 0.6135; neighbours 2 Co at 1.91 Å, 4 Li at 1.92–1.98 Å
O ×2 at 0.6225 0.5000 0.1036; neighbours 1 Mn at 1.90 Å, 2 Co at 1.92 Å, 3 Li at 2.14–2.30 Å
O ×2 at 0.7902 0.5000 0.6109; neighbours 2 Mn at 1.94 Å, 1 Co at 1.98 Å, 3 Li at 2.01–2.09 Å
O ×2 at 0.7874 0.0000 0.1054; neighbours 3 Co at 1.89 Å, 3 Li at 2.18–2.42 Å
O ×2 at 0.9461 0.0000 0.6196; neighbours 1 Mn at 1.79 Å, 5 Li at 1.91–2.12 Å
O ×2 at 0.9581 0.5000 0.1098; neighbours 2 Mn at 1.92 Å, 1 Co at 1.95 Å, 3 Li at 2.22–2.24 Å
Volume 195.2 Å³ per formula unit, formation energy -46.07 eV per formula unit

---

### Li2VH8P4O16
Space group P-1 (No. 2), 31 atoms in the conventional cell
Cell: a = 6.742 Å, b = 7.201 Å, c = 7.529 Å, α = 76.72 °, β = 65.56 °, γ = 79.33 °
Li ×2 at 0.8372 0.7774 0.2656; neighbours 4 O at 1.89–2.10 Å
V ×1 at 0.5000 0.5000 0.5000; neighbours 6 O at 2.08–2.17 Å
P ×2 at 0.6581 0.7723 0.7146; neighbours 4 O at 1.49–1.59 Å
P ×2 at 0.8180 0.2358 0.1579; neighbours 4 O at 1.49–1.60 Å
H ×2 at 0.9491 0.9548 0.7311; neighbours 1 O at 1.01 Å
H ×2 at 0.8005 0.5180 0.8865; neighbours 1 O at 1.01 Å
H ×2 at 0.4284 0.2901 0.8691; neighbours 1 O at 0.97 Å
H ×2 at 0.5800 0.1540 0.7146; neighbours 1 O at 0.98 Å
O ×2 at 0.7673 0.9508 0.6619; neighbours 1 P at 1.49 Å
O ×2 at 0.6924 0.6365 0.8963; neighbours 1 H at 1.01 Å, 1 P at 1.56 Å
O ×2 at 0.9433 0.0384 0.2088; neighbours 1 H at 1.01 Å, 1 P at 1.57 Å, 1 Li at 2.03 Å
O ×2 at 0.9231 0.3204 0.9434; neighbours 1 P at 1.50 Å, 1 Li at 1.89 Å
O ×2 at 0.7039 0.6663 0.5496; neighbours 1 P at 1.50 Å, 1 Li at 1.98 Å, 1 V at 2.17 Å
O ×2 at 0.7735 0.3636 0.3024; neighbours 1 P at 1.49 Å, 1 V at 2.08 Å
O ×2 at 0.4040 0.8419 0.8110; neighbours 2 P at 1.59 Å
O ×2 at 0.5376 0.7398 0.2608; neighbours 2 H at 0.97 Å, 1 Li at 2.10 Å, 1 V at 2.16 Å
Volume 322.2 Å³ per formula unit, formation energy -61.40 eV per formula unit

---

### Mg6CoNi
Space group Amm2 (No. 38), 16 atoms in the conventional cell
Cell: a = 4.546 Å, b = 6.600 Å, c = 9.452 Å
Mg ×4 at 0.5000 0.2782 0.1396; neighbours 2 Ni at 2.73 Å, 9 Mg at 2.81–3.50 Å, 2 Co at 2.88–2.90 Å
Mg ×2 at 0.5000 0.5000 0.8864; neighbours 10 Mg at 2.81–3.45 Å, 2 Ni at 3.03 Å, 2 Co at 3.30 Å
Mg ×4 at 0.0000 0.2225 0.8608; neighbours 2 Co at 2.73 Å, 9 Mg at 2.80–3.50 Å, 2 Ni at 2.88–2.90 Å
Mg ×2 at 0.0000 0.5000 0.6124; neighbours 10 Mg at 2.80–3.45 Å, 2 Co at 3.02 Å, 2 Ni at 3.30 Å
Co ×2 at 0.5000 0.5000 0.4020; neighbours 12 Mg at 2.73–3.30 Å
Ni ×2 at 0.0000 0.5000 0.0984; neighbours 12 Mg at 2.73–3.30 Å
Volume 141.8 Å³ per formula unit, formation energy 0.67 eV per formula unit